# Crystal structures (calculated, machine-learned potential, ±0.05 eV per atom)

### MgVAs2O7
Space group P2_1/c (No. 14), 44 atoms in the conventional cell
Cell: a = 7.784 Å, b = 7.980 Å, c = 10.446 Å, β = 121.65 °
Mg ×4 at 0.7306 0.0702 0.1185
V ×4 at 0.1869 0.9467 0.2945
As ×4 at 0.5315 0.7783 0.2338
As ×4 at 0.9476 0.7141 0.0254
O ×4 at 0.2464 0.6831 0.9317
O ×4 at 0.6373 0.6030 0.2186
O ×4 at 0.5197 0.9237 0.1144
O ×4 at 0.6775 0.8361 0.4190
O ×4 at 0.9924 0.9102 0.6789
O ×4 at 0.3093 0.7447 0.7209
O ×4 at 0.9366 0.5930 0.6093
Volume 138.1 Å³ per formula unit, formation energy -22.32 eV per formula unit

---

### Mg3V3As4O16
Space group Pc (No. 7), 52 atoms in the conventional cell
Cell: a = 9.091 Å, b = 5.053 Å, c = 15.096 Å, β = 109.28 °
Mg ×2 at 0.7265 0.1928 0.2287
Mg ×2 at 0.3845 0.9540 0.2937
Mg ×2 at 0.9772 0.2037 0.4839
V ×2 at 0.7787 0.3019 0.6218
V ×2 at 0.2515 0.4217 0.3766
V ×2 at 0.5526 0.8841 0.5020
As ×2 at 0.9298 0.7200 0.3459
As ×2 at 0.6131 0.3588 0.3956
As ×2 at 0.4408 0.6305 0.1122
As ×2 at 0.0382 0.7849 0.6542
O ×2 at 0.1961 0.2187 0.2563
O ×2 at 0.1751 0.7161 0.9473
O ×2 at 0.5791 0.1606 0.2973
O ×2 at 0.8862 0.0529 0.1715
O ×2 at 0.4302 0.3379 0.7204
O ×2 at 0.3958 0.2842 0.9092
O ×2 at 0.9099 0.4431 0.9357
O ×2 at 0.7955 0.4156 0.7486
O ×2 at 0.5806 0.8962 0.1169
O ×2 at 0.4467 0.2061 0.4151
O ×2 at 0.0988 0.0529 0.0780
O ×2 at 0.9735 0.4721 0.6221
O ×2 at 0.8884 0.9610 0.8533
O ×2 at 0.6184 0.3981 0.0968
O ×2 at 0.7338 0.8603 0.9924
O ×2 at 0.0988 0.3073 0.8247
Volume 327.3 Å³ per formula unit, formation energy -54.75 eV per formula unit

---

### MgV4As2O13
Space group P1 (No. 1), 20 atoms in the conventional cell
Cell: a = 5.063 Å, b = 5.242 Å, c = 8.725 Å, α = 97.31 °, β = 90.19 °, γ = 99.80 °
Mg ×1 at 0.5400 0.7971 0.1913
V ×1 at 0.1280 0.0656 0.3631
V ×1 at 0.7337 0.3990 0.2907
V ×1 at 0.9709 0.2555 0.6798
V ×1 at 0.4770 0.5249 0.9097
As ×1 at 0.4399 0.7743 0.5789
As ×1 at 0.0468 0.0038 0.0064
O ×1 at 0.4764 0.1028 0.3085
O ×1 at 0.9342 0.7736 0.3035
O ×1 at 0.9379 0.3084 0.4689
O ×1 at 0.7470 0.3999 0.7763
O ×1 at 0.5791 0.4455 0.0983
O ×1 at 0.2922 0.5691 0.7038
O ×1 at 0.1745 0.1910 0.8704
O ×1 at 0.7237 0.8782 0.9768
O ×1 at 0.0355 0.2110 0.1747
O ×1 at 0.2443 0.0064 0.5676
O ×1 at 0.7418 0.9061 0.6526
O ×1 at 0.4522 0.6064 0.4016
O ×1 at 0.2301 0.7713 0.0275
Volume 226.3 Å³ per formula unit, formation energy -43.62 eV per formula unit

---

### MgWAsO5
Space group P2_1 (No. 4), 32 atoms in the conventional cell
Cell: a = 5.660 Å, b = 9.181 Å, c = 7.968 Å, β = 90.01 °
Mg ×2 at 0.7485 0.1359 0.6515
Mg ×2 at 0.7569 0.3716 0.1368
As ×2 at 0.1902 0.3129 0.3114
As ×2 at 0.3099 0.1835 0.8243
W ×2 at 0.0196 0.4784 0.7461
W ×2 at 0.5249 0.0224 0.2335
O ×2 at 0.2554 0.5526 0.5764
O ×2 at 0.2415 0.9617 0.0880
O ×2 at 0.0463 0.4708 0.2626
O ×2 at 0.4518 0.0281 0.7605
O ×2 at 0.5196 0.2064 0.1527
O ×2 at 0.0147 0.2903 0.6710
O ×2 at 0.9932 0.2084 0.1967
O ×2 at 0.5049 0.2935 0.7122
O ×2 at 0.7393 0.5415 0.6129
O ×2 at 0.7609 0.9419 0.0698
Volume 103.5 Å³ per formula unit, formation energy -16.17 eV per formula unit

---

### MgPt5As
Space group P4/mmm (No. 123), 7 atoms in the conventional cell
Cell: a = 3.924 Å, c = 7.043 Å
Mg ×1 at 0.5000 0.5000 0.0000
As ×1 at 0.0000 0.0000 0.5000
Pt ×1 at 0.0000 0.0000 0.0000
Pt ×4 at 0.5000 0.0000 0.2794
Volume 108.5 Å³ per formula unit, formation energy -3.12 eV per formula unit

---

### Mg4Rh7As6
Space group Im-3m (No. 229), 34 atoms in the conventional cell
Cell: a = 8.032 Å
Mg ×8 at 0.2500 0.2500 0.7500
As ×12 at 0.0000 0.0000 0.6861
Rh ×2 at 0.0000 0.0000 0.0000
Rh ×12 at 0.0000 0.7500 0.5000
Volume 259.1 Å³ per formula unit, formation energy -12.01 eV per formula unit

---

### MgRh6As4
Space group P-6m2 (No. 187), 11 atoms in the conventional cell
Cell: a = 7.249 Å, c = 3.597 Å
Mg ×1 at 0.6667 0.3333 0.0000
As ×3 at 0.4796 0.5204 0.5000
As ×1 at 0.0000 0.0000 0.0000
Rh ×3 at 0.8605 0.1395 0.5000
Rh ×3 at 0.2011 0.4022 0.0000
Volume 163.7 Å³ per formula unit, formation energy -6.40 eV per formula unit

---

### SrMg2As2
Space group P-3m1 (No. 164), 5 atoms in the conventional cell
Cell: a = 4.391 Å, c = 7.358 Å
Sr ×1 at 0.0000 0.0000 0.5000
Mg ×2 at 0.6667 0.3333 0.8712
As ×2 at 0.3333 0.6667 0.7612
Volume 122.8 Å³ per formula unit, formation energy -5.73 eV per formula unit

Mg3Zn3As4
Space group Cm (No. 8), 20 atoms in the conventional cell
Cell: a = 14.375 Å, b = 4.194 Å, c = 7.314 Å, β = 99.66 °
Mg ×2 at 0.3214 0.0000 0.9571; neighbours 4 As at 2.55–2.68 Å, 4 Zn at 3.18–3.27 Å, 2 Mg at 3.21 Å
Mg ×2 at 0.3192 0.5000 0.4889; neighbours 4 As at 2.57–2.74 Å, 3 Zn at 3.20–3.27 Å, 1 Mg at 3.22 Å
Mg ×2 at 0.1795 0.5000 0.0958; neighbours 4 As at 2.51–3.00 Å, 3 Mg at 3.21 Å
Zn ×2 at 0.1571 0.0000 0.5885; neighbours 3 As at 2.40–2.42 Å, 1 Mg at 3.27 Å
Zn ×2 at 0.4719 0.5000 0.8609; neighbours 4 As at 2.40–2.68 Å, 3 Mg at 3.18–3.20 Å
Zn ×2 at 0.4668 0.0000 0.3486; neighbours 4 As at 2.43–2.62 Å, 3 Mg at 3.25–3.27 Å
As ×2 at 0.1380 0.5000 0.4199; neighbours 3 Zn at 2.42 Å, 2 Mg at 2.54–2.57 Å
As ×2 at 0.1414 0.0000 0.9097; neighbours 2 Zn at 2.40 Å, 3 Mg at 2.51–2.55 Å
As ×2 at 0.4036 0.0000 0.6651; neighbours 3 Mg at 2.61–2.65 Å, 3 Zn at 2.62 Å
As ×2 at 0.3910 0.5000 0.1653; neighbours 3 Zn at 2.62–2.68 Å, 4 Mg at 2.68–3.00 Å
Volume 217.3 Å³ per formula unit, formation energy -4.55 eV per formula unit

---

Mn3As
Space group Cmcm (No. 63), 16 atoms in the conventional cell
Cell: a = 3.731 Å, b = 15.748 Å, c = 3.744 Å
Mn ×4 at 0.0000 0.0527 0.2500; neighbours 14 Mn at 2.47–3.74 Å, 3 As at 2.48–3.29 Å
Mn ×4 at 0.0000 0.4497 0.2500; neighbours 15 Mn at 2.45–3.74 Å, 2 As at 2.50 Å
Mn ×4 at 0.5000 0.1819 0.2500; neighbours 5 As at 2.55–2.67 Å, 13 Mn at 2.76–3.74 Å
As ×4 at 0.5000 0.3437 0.2500; neighbours 10 Mn at 2.48–3.29 Å
Volume 55.0 Å³ per formula unit, formation energy -0.87 eV per formula unit

---

NaMnAs
Space group P4/nmm (No. 129), 6 atoms in the conventional cell, origin choice 2
Cell: a = 4.212 Å, c = 7.046 Å
Na ×2 at 0.7500 0.7500 0.6402; neighbours 5 As at 2.99–3.15 Å, 4 Mn at 3.30 Å, 4 Na at 3.57 Å
Mn ×2 at 0.7500 0.2500 0.0000; neighbours 4 As at 2.60 Å, 4 Mn at 2.98 Å, 4 Na at 3.30 Å
As ×2 at 0.7500 0.7500 0.2159; neighbours 4 Mn at 2.60 Å, 5 Na at 2.99–3.15 Å
Volume 62.5 Å³ per formula unit, formation energy -1.75 eV per formula unit
Same arrangement of atoms: NaMnBi, LiNiP

---

Na3SmMn3As3O15
Space group P6_3/m (No. 176), 50 atoms in the conventional cell
Cell: a = 11.059 Å, c = 5.978 Å
Na ×6 at 0.7395 0.8987 0.2500; neighbours 8 O at 2.26–3.01 Å
Sm ×2 at 0.6667 0.3333 0.7500; neighbours 9 O at 2.48–2.50 Å
Mn ×6 at 0.5000 0.0000 0.0000; neighbours 6 O at 1.89–2.10 Å
As ×6 at 0.3997 0.1861 0.2500; neighbours 4 O at 1.65–1.70 Å
O ×6 at 0.6147 0.0878 0.7500; neighbours 2 Mn at 1.89 Å, 1 Sm at 2.48 Å, 1 Na at 2.83 Å
O ×12 at 0.4838 0.1749 0.0202; neighbours 1 As at 1.70 Å, 1 Mn at 2.03 Å, 1 Sm at 2.50 Å, 1 Na at 2.71 Å
O ×6 at 0.4173 0.3462 0.2500; neighbours 1 As at 1.68 Å, 2 Mn at 2.10 Å, 1 Na at 2.52 Å
O ×6 at 0.2294 0.0770 0.2500; neighbours 1 As at 1.65 Å, 4 Na at 2.26–3.01 Å
Volume 316.6 Å³ per formula unit, formation energy -53.52 eV per formula unit
Same arrangement of atoms: Na3LaMn3As3O15

---

NbMnAs
Space group F-43m (No. 216), 12 atoms in the conventional cell
Cell: a = 6.070 Å
Mn ×4 at 0.2500 0.2500 0.2500; neighbours 4 Nb at 2.63 Å, 6 As at 3.04 Å
Nb ×4 at 0.0000 0.0000 0.0000; neighbours 4 As at 2.63 Å, 4 Mn at 2.63 Å
As ×4 at 0.7500 0.2500 0.2500; neighbours 4 Nb at 2.63 Å, 6 Mn at 3.04 Å
Volume 55.9 Å³ per formula unit, formation energy 0.82 eV per formula unit
Same arrangement of atoms: LiInSn, ZrPtSn, YbAuBi, CrRuIr

---

NdMnAsO
Space group P4/nmm (No. 129), 8 atoms in the conventional cell, origin choice 2
Cell: a = 4.034 Å, c = 8.829 Å
Nd ×2 at 0.7500 0.7500 0.8695; neighbours 4 O at 2.32 Å, 4 As at 3.32 Å, 4 Mn at 3.84 Å
Mn ×2 at 0.2500 0.7500 0.5000; neighbours 4 As at 2.55 Å, 4 Mn at 2.85 Å, 4 Nd at 3.84 Å
As ×2 at 0.7500 0.7500 0.3233; neighbours 4 Mn at 2.55 Å, 4 Nd at 3.32 Å
O ×2 at 0.2500 0.7500 0.0000; neighbours 4 Nd at 2.32 Å
Volume 71.8 Å³ per formula unit, formation energy -8.42 eV per formula unit
Same arrangement of atoms: CeMnAsO, SmFeAsO, ZnLaAsO, SrZnAsF

---

MnNiAs
Space group P-62m (No. 189), 9 atoms in the conventional cell
Cell: a = 6.193 Å, c = 3.720 Å
Mn ×3 at 0.4137 0.4137 0.5000; neighbours 5 As at 2.56–2.63 Å, 6 Ni at 2.80–2.91 Å, 6 Mn at 3.23–3.72 Å
Ni ×3 at 0.7515 0.7515 0.0000; neighbours 4 As at 2.37–2.41 Å, 2 Ni at 2.67 Å, 6 Mn at 2.80–2.91 Å
As ×2 at 0.6667 0.3333 0.0000; neighbours 3 Ni at 2.37 Å, 6 Mn at 2.63 Å
As ×1 at 0.0000 0.0000 0.5000; neighbours 6 Ni at 2.41 Å, 3 Mn at 2.56 Å
Volume 41.2 Å³ per formula unit, formation energy -1.24 eV per formula unit
Same arrangement of atoms: MnNiP, ErAgSn, CaAgAs, MgNdTl

---

Mn7As6O24
Space group P-1 (No. 2), 37 atoms in the conventional cell
Cell: a = 6.411 Å, b = 8.224 Å, c = 9.753 Å, α = 106.68 °, β = 108.18 °, γ = 98.69 °
Mn ×1 at 0.0000 0.5000 0.0000; neighbours 6 O at 2.05–2.38 Å
Mn ×2 at 0.6165 0.0644 0.8843; neighbours 6 O at 2.05–2.59 Å
Mn ×2 at 0.2533 0.3145 0.2657; neighbours 5 O at 1.89–2.19 Å
Mn ×2 at 0.0623 0.2142 0.5164; neighbours 6 O at 1.86–2.28 Å
As ×2 at 0.7590 0.3840 0.2236; neighbours 4 O at 1.67–1.72 Å
As ×2 at 0.9181 0.9309 0.1709; neighbours 4 O at 1.64–1.71 Å
As ×2 at 0.6074 0.2606 0.6064; neighbours 4 O at 1.64–1.72 Å
O ×2 at 0.6882 0.9918 0.0904; neighbours 1 As at 1.66 Å, 2 Mn at 2.05–2.19 Å
O ×2 at 0.9102 0.7298 0.0722; neighbours 1 As at 1.64 Å, 1 Mn at 2.05 Å
O ×2 at 0.9912 0.3265 0.3234; neighbours 1 As at 1.72 Å, 2 Mn at 1.94–2.28 Å
O ×2 at 0.3545 0.2711 0.4855; neighbours 1 As at 1.71 Å, 2 Mn at 2.00–2.19 Å
O ×2 at 0.8592 0.9339 0.8366; neighbours 1 As at 1.71 Å, 2 Mn at 1.90–2.11 Å
O ×2 at 0.7490 0.3332 0.0424; neighbours 1 As at 1.67 Å, 2 Mn at 2.16–2.17 Å
O ×2 at 0.5651 0.1113 0.6825; neighbours 1 As at 1.64 Å, 1 Mn at 2.05 Å
O ×2 at 0.9594 0.9743 0.3599; neighbours 1 As at 1.70 Å, 2 Mn at 1.98–2.23 Å
O ×2 at 0.4796 0.7238 0.7694; neighbours 1 As at 1.68 Å, 2 Mn at 1.90–2.59 Å
O ×2 at 0.7290 0.4622 0.7542; neighbours 1 As at 1.72 Å, 2 Mn at 1.89–2.38 Å
O ×2 at 0.7673 0.2342 0.4999; neighbours 1 As at 1.67 Å, 1 Mn at 1.88 Å
O ×2 at 0.2022 0.3986 0.7050; neighbours 1 As at 1.67 Å, 1 Mn at 1.86 Å
Volume 451.3 Å³ per formula unit, formation energy -65.65 eV per formula unit